Crystal structure (calculated, ±3 kJ/mol per atom)

### Sc3NF10
Space group Pmma (No. 51), 28 atoms in the conventional cell
Cell: a = 8.013 Å, b = 7.959 Å, c = 6.674 Å
Sc ×2 at 0.5000 0.0000 0.5000; neighbours 6 F at 2.01–2.03 Å
Sc ×4 at 0.5000 0.7510 0.0000; neighbours 7 F at 1.98–2.21 Å
N ×2 at 0.7500 0.5000 0.5033
F ×4 at 0.4959 0.5000 0.8592; neighbours 2 Sc at 2.21 Å
F ×2 at 0.5000 0.0000 0.0000; neighbours 2 Sc at 1.98 Å
F ×8 at 0.0073 0.1885 0.7047; neighbours 2 Sc at 2.03 Å
F ×4 at 0.7500 0.2667 0.9914; neighbours 2 Sc at 2.01 Å
F ×2 at 0.7500 0.0000 0.5139; neighbours 2 Sc at 2.01 Å
Volume 212.8 Å³ per formula unit, formation energy -4362 kJ/mol